EPr3Br3, E = Co, Rh and Ir, space group I4_132 (No. 214) (calculated, from a machine-learned potential, ±0.7 kcal/mol per atom)

compound,a (Å),volume per formula unit (Å³),energy of formation (kcal/mol)
CoPr3Br3,11.671,198.7,-217
RhPr3Br3,11.794,205.1,-244
IrPr3Br3,11.833,207.1,-251

* * *

PtZ, Z = Cu, Ag and Au, space group R-3m (No. 166) (±5 kJ/mol per atom)

compound  a (Å)  c (Å)   volume per formula unit (Å³)  shortest distance from Z (Å)  formation energy from the elements (kJ/mol)
PtCu      2.696  12.798  26.9                          2.64                          −33
PtAg      2.762  14.114  31.1                          2.76                          −7
PtAu      2.794  13.988  31.5                          2.79                          6